## Relaxed crystal structures (calculated, ±1.2 kcal/mol per atom)

### BeCuO5F4
Space group P-1 (No. 2), 22 atoms in the conventional cell
Cell: a = 5.013 Å, b = 7.300 Å, c = 8.943 Å, α = 85.03 °, β = 85.25 °, γ = 71.76 °
Be ×2 at 0.5602 0.4414 0.2792; neighbours 4 F at 1.52–1.58 Å
Cu ×1 at 0.0000 0.5000 0.5000; neighbours 4 F at 1.89 Å
Cu ×1 at 0.5000 0.5000 0.0000; neighbours 4 F at 1.88 Å
O ×2 at 0.0158 0.8362 0.4030; neighbours 1 O at 1.27 Å
O ×2 at 0.7960 0.9652 0.3578; neighbours 2 O at 1.26–1.27 Å
O ×2 at 0.7937 0.9258 0.9215; neighbours 1 O at 1.21 Å
O ×2 at 0.8406 0.7923 0.0151; neighbours 1 O at 1.21 Å
O ×2 at 0.5857 0.9115 0.3413; neighbours 1 O at 1.26 Å
F ×2 at 0.3658 0.3980 0.4072; neighbours 1 Be at 1.52 Å, 1 Cu at 1.90 Å
F ×2 at 0.4170 0.6301 0.1792; neighbours 1 Be at 1.58 Å, 1 Cu at 1.88 Å
F ×2 at 0.6151 0.2983 0.1492; neighbours 1 Be at 1.58 Å, 1 Cu at 1.88 Å
F ×2 at 0.8429 0.4418 0.3316; neighbours 1 Be at 1.53 Å, 1 Cu at 1.89 Å
Volume 154.6 Å³ per formula unit, formation energy -333 kcal/mol

---

### Be4CuGe
Space group F-43m (No. 216), 24 atoms in the conventional cell
Cell: a = 6.230 Å
Be ×16 at 0.1257 0.6257 0.8743; neighbours 6 Be at 2.19–2.22 Å, 3 Cu at 2.58 Å, 3 Ge at 2.58 Å
Cu ×4 at 0.0000 0.0000 0.0000; neighbours 12 Be at 2.58 Å, 4 Ge at 2.70 Å
Ge ×4 at 0.7500 0.7500 0.7500; neighbours 12 Be at 2.58 Å, 4 Cu at 2.70 Å
Volume 60.5 Å³ per formula unit, formation energy 25 kcal/mol

---

### Be15Hf6Cu8
Space group Fm-3m (No. 225), 116 atoms in the conventional cell
Cell: a = 11.043 Å
Hf ×24 at 0.2975 0.0000 0.5000; neighbours 4 Cu at 2.72 Å, 9 Be at 2.76–3.29 Å, 4 Hf at 3.16 Å
Be ×32 at 0.3242 0.8242 0.3242; neighbours 6 Be at 2.26–2.32 Å, 3 Cu at 2.37 Å, 3 Hf at 2.76 Å
Be ×24 at 0.5000 0.2500 0.2500; neighbours 4 Be at 2.26 Å, 4 Cu at 2.41 Å, 4 Hf at 2.81 Å
Be ×4 at 0.5000 0.5000 0.5000; neighbours 8 Cu at 2.35 Å, 6 Hf at 3.29 Å
Cu ×32 at 0.1228 0.6228 0.1228; neighbours 7 Be at 2.35–2.41 Å, 3 Cu at 2.71 Å, 3 Hf at 2.72 Å
Volume 336.7 Å³ per formula unit, formation energy -166 kcal/mol

---

### Be2IrCu
Space group Fm-3m (No. 225), 16 atoms in the conventional cell
Cell: a = 5.459 Å
Be ×8 at 0.7500 0.7500 0.2500; neighbours 4 Ir at 2.36 Å, 4 Cu at 2.36 Å
Cu ×4 at 0.0000 0.5000 0.5000; neighbours 8 Be at 2.36 Å, 6 Ir at 2.73 Å
Ir ×4 at 0.0000 0.5000 0.0000; neighbours 8 Be at 2.36 Å, 6 Cu at 2.73 Å
Volume 40.7 Å³ per formula unit, formation energy -34 kcal/mol


## Relaxed crystal structure (±0.05 eV/atom)

BeLaCu12
Space group Fm-3c (No. 226), 112 atoms in the conventional cell
Cell: a = 11.436 Å
La ×8 at 0.7500 0.7500 0.2500
Be ×8 at 0.0000 0.0000 0.5000
Cu ×96 at 0.8849 0.0000 0.6771
Volume 187.0 Å³ per formula unit, formation energy -0.075 eV/atom
Same arrangement of atoms: LaCoCu12